Relaxed crystal structures (calculated, ±0.05 eV per atom)

### HoCuGe
Space group P6_3mc (No. 186), 6 atoms in the conventional cell
Cell: a = 4.223 Å, c = 7.110 Å
Ho ×2 at 0.0000 0.0000 0.2511
Cu ×2 at 0.3333 0.6667 0.0337
Ge ×2 at 0.6667 0.3333 0.9759
Volume 54.9 Å³ per formula unit, formation energy -2.37 eV per formula unit

---

### MgCuHo2Ge4O12
Space group P1 (No. 1), 20 atoms in the conventional cell
Cell: a = 5.084 Å, b = 7.248 Å, c = 7.821 Å, α = 68.85 °, β = 88.37 °, γ = 75.01 °
Ho ×1 at 0.0517 0.7805 0.4147
Ho ×1 at 0.9326 0.2418 0.5743
Mg ×1 at 0.5088 0.0110 0.0049
Cu ×1 at 0.0884 0.7980 0.9987
Ge ×1 at 0.5566 0.8494 0.7343
Ge ×1 at 0.4410 0.1792 0.2712
Ge ×1 at 0.6273 0.5697 0.1816
Ge ×1 at 0.3664 0.4213 0.8049
O ×1 at 0.7818 0.9437 0.5831
O ×1 at 0.2023 0.0715 0.4038
O ×1 at 0.8877 0.5511 0.3347
O ×1 at 0.0886 0.4720 0.6581
O ×1 at 0.4359 0.6634 0.6904
O ×1 at 0.5281 0.3447 0.3637
O ×1 at 0.7462 0.7592 0.9527
O ×1 at 0.6471 0.2291 0.7994
O ×1 at 0.3472 0.7830 0.1859
O ×1 at 0.7093 0.0089 0.2188
O ×1 at 0.2739 0.0109 0.7885
O ×1 at 0.2791 0.3117 0.0364
Volume 259.0 Å³ per formula unit, formation energy -47.33 eV per formula unit

---

Relaxed crystal structure (±3 kJ/mol per atom)

### CuHo2Ge2O8
Space group Cm (No. 8), 52 atoms in the conventional cell
Cell: a = 9.435 Å, b = 14.952 Å, c = 5.064 Å, β = 121.99 °
Ho ×4 at 0.4186 0.8808 0.1801; neighbours 8 O at 2.21–2.70 Å
Ho ×4 at 0.4228 0.6201 0.6780; neighbours 8 O at 2.26–2.66 Å
Cu ×4 at 0.1309 0.7925 0.3794; neighbours 5 O at 1.88–2.40 Å
Ge ×2 at 0.1650 0.0000 0.3853; neighbours 4 O at 1.76 Å
Ge ×4 at 0.1772 0.7105 0.9184; neighbours 5 O at 1.76–1.94 Å
Ge ×2 at 0.6669 0.0000 0.9702; neighbours 4 O at 1.75–1.78 Å
O ×4 at 0.3607 0.7347 0.9220; neighbours 1 Ge at 1.76 Å, 2 Ho at 2.36–2.45 Å, 1 Cu at 2.40 Å
O ×4 at 0.1601 0.9061 0.5915; neighbours 1 Ge at 1.77 Å, 1 Cu at 1.95 Å, 2 Ho at 2.53–2.70 Å
O ×2 at 0.9922 0.5000 0.0059; neighbours 1 Ge at 1.75 Å, 2 Ho at 2.26 Å
O ×4 at 0.0026 0.7408 0.5481; neighbours 1 Ge at 1.78 Å, 1 Cu at 1.97 Å, 2 Ho at 2.42 Å
O ×4 at 0.1669 0.5926 0.7509; neighbours 2 Ge at 1.78–1.94 Å, 2 Ho at 2.61–2.66 Å
O ×2 at 0.8390 0.5000 0.3434; neighbours 1 Ge at 1.76 Å, 2 Ho at 2.25 Å
O ×2 at 0.3382 0.5000 0.3531; neighbours 1 Ge at 1.75 Å, 2 Ho at 2.27 Å
O ×4 at 0.1686 0.6687 0.2396; neighbours 1 Ge at 1.78 Å, 1 Cu at 2.08 Å, 2 Ho at 2.34–2.36 Å
O ×2 at 0.4968 0.5000 0.9940; neighbours 1 Ge at 1.76 Å, 2 Ho at 2.26 Å
O ×4 at 0.1747 0.8278 0.0736; neighbours 1 Cu at 1.88 Å, 1 Ge at 1.93 Å, 2 Ho at 2.21–2.29 Å
Volume 151.5 Å³ per formula unit, formation energy -3334 kJ/mol